Crystal structure (computed, from a machine-learned potential, ±0.05 eV/atom)

### GaH5N2F2
Space group C2 (No. 5), 40 atoms in the conventional cell
Cell: a = 11.287 Å, b = 5.889 Å, c = 4.754 Å, β = 93.81 °
Ga ×2 at 0.5000 0.9544 0.0000; neighbours 2 N at 1.87 Å, 2 F at 2.00 Å
Ga ×2 at 0.0000 0.9755 0.5000; neighbours 4 F at 1.92–1.97 Å, 2 N at 1.98 Å
H ×4 at 0.8646 0.9154 0.8949; neighbours 1 N at 1.02 Å
H ×4 at 0.7833 0.9198 0.5904; neighbours 1 N at 1.02 Å
H ×4 at 0.8354 0.1639 0.7337; neighbours 1 N at 1.04 Å
H ×4 at 0.8727 0.5500 0.5973; neighbours 1 N at 1.02 Å
H ×4 at 0.7964 0.5645 0.8763; neighbours 1 N at 1.01 Å
N ×4 at 0.8566 0.4692 0.7798; neighbours 2 H at 1.01 Å, 1 Ga at 1.87 Å
N ×4 at 0.8530 0.9924 0.7033; neighbours 3 H at 1.02–1.04 Å, 1 Ga at 1.98 Å
F ×4 at 0.9343 0.2167 0.2474; neighbours 2 Ga at 1.97–2.00 Å
F ×4 at 0.9313 0.7453 0.2531; neighbours 1 Ga at 1.92 Å
Volume 78.8 Å³ per formula unit, formation energy -1.052 eV/atom

Crystal structure (±0.7 kcal/mol per atom)

Na2HgGaF6
Space group Fm-3m (No. 225), 40 atoms in the conventional cell
Cell: a = 8.601 Å
Na ×8 at 0.7500 0.7500 0.2500
Ga ×4 at 0.5000 0.0000 0.0000; neighbours 6 F at 1.88 Å
Hg ×4 at 0.0000 0.0000 0.0000; neighbours 6 F at 2.42 Å
F ×24 at 0.7187 0.0000 0.0000; neighbours 1 Ga at 1.88 Å, 1 Hg at 2.42 Å
Volume 159.1 Å³ per formula unit, formation energy -538 kcal/mol
Same arrangement of atoms: Na2TlGaF6